Crystal structure (calculated, ±0.7 kcal/mol per atom)

### LiAgF2
Space group P2_1/m (No. 11), 8 atoms in the conventional cell
Cell: a = 3.912 Å, b = 3.156 Å, c = 7.403 Å, β = 90.17 °
Li ×2 at 0.7504 0.7500 0.5791; neighbours 5 F at 1.89–1.96 Å
Ag ×2 at 0.7484 0.7500 0.1586; neighbours 7 F at 2.40–2.59 Å
F ×2 at 0.7497 0.2500 0.4363; neighbours 4 Li at 1.90–1.96 Å, 2 Ag at 2.59 Å
F ×2 at 0.7517 0.7500 0.8349; neighbours 1 Li at 1.89 Å, 5 Ag at 2.40–2.51 Å
Volume 45.7 Å³ per formula unit, formation energy -194 kcal/mol